# Crystal structures (calculated, from a machine-learned potential, ±0.05 eV per atom)

### MgNd4Rh4O12
Space group Pm (No. 6), 21 atoms in the conventional cell
Cell: a = 5.390 Å, b = 7.425 Å, c = 6.336 Å, β = 93.55 °
Nd ×1; neighbours 9 O at 2.30–3.31 Å
Nd ×1; neighbours 8 O at 2.32–2.72 Å
Nd ×1; neighbours 8 O at 2.24–2.61 Å
Nd ×1; neighbours 8 O at 2.31–2.59 Å
Mg ×1; neighbours 4 O at 1.89–2.01 Å
Rh ×2; neighbours 6 O at 2.03–2.16 Å
Rh ×2; neighbours 6 O at 1.97–2.49 Å
O ×2; neighbours 2 Rh at 2.05–2.37 Å, 3 Nd at 2.35–2.61 Å
O ×2; neighbours 2 Rh at 2.12–2.14 Å, 3 Nd at 2.39–2.59 Å
O ×2; neighbours 2 Rh at 2.14 Å, 3 Nd at 2.50–2.72 Å
O ×2; neighbours 1 Mg at 2.01 Å, 2 Rh at 2.16–2.49 Å, 3 Nd at 2.46–2.60 Å
O ×1; neighbours 2 Rh at 2.03 Å, 2 Nd at 2.32–2.43 Å
O ×1; neighbours 1 Mg at 1.89 Å, 2 Rh at 2.10 Å, 3 Nd at 2.24–3.31 Å
O ×1; neighbours 2 Rh at 1.97 Å, 2 Nd at 2.31–2.38 Å
O ×1; neighbours 1 Mg at 1.89 Å, 2 Rh at 2.03 Å, 2 Nd at 2.60 Å
Volume 253.1 Å³ per formula unit, formation energy -47.38 eV per formula unit

---

### SrMgNdRuO6
Space group Pc (No. 7), 20 atoms in the conventional cell
Cell: a = 5.490 Å, b = 5.573 Å, c = 9.513 Å, β = 125.16 °
Sr ×2; neighbours 12 O at 2.46–3.24 Å
Nd ×2; neighbours 10 O at 2.35–3.22 Å
Mg ×2; neighbours 6 O at 2.04–2.07 Å
Ru ×2; neighbours 6 O at 1.93–1.96 Å
O ×2; neighbours 1 Ru at 1.95 Å, 1 Mg at 2.06 Å, 1 Nd at 2.39 Å, 2 Sr at 2.70–2.72 Å
O ×2; neighbours 1 Ru at 1.95 Å, 1 Mg at 2.06 Å, 2 Sr at 2.48–3.24 Å, 2 Nd at 2.56–2.74 Å
O ×2; neighbours 1 Ru at 1.96 Å, 1 Mg at 2.04 Å, 2 Nd at 2.35–3.19 Å, 2 Sr at 2.58–3.09 Å
O ×2; neighbours 1 Ru at 1.93 Å, 1 Mg at 2.04 Å, 2 Nd at 2.41–3.22 Å, 2 Sr at 2.46–3.07 Å
O ×2; neighbours 1 Ru at 1.95 Å, 1 Mg at 2.05 Å, 1 Nd at 2.38 Å, 2 Sr at 2.69–2.74 Å
O ×2; neighbours 1 Ru at 1.94 Å, 1 Mg at 2.07 Å, 2 Sr at 2.48–3.22 Å, 2 Nd at 2.59–2.71 Å
Volume 119.0 Å³ per formula unit, formation energy -26.57 eV per formula unit

---

### MgNd2Ti2S2O5
Space group P4mm (No. 99), 12 atoms in the conventional cell
Cell: a = 3.840 Å, c = 13.907 Å
Nd ×1; neighbours 4 O at 2.37 Å, 4 S at 2.98 Å
Nd ×1; neighbours 5 S at 2.69–2.78 Å
Mg ×1; neighbours 4 O at 1.99 Å, 1 S at 2.60 Å
Ti ×1; neighbours 5 O at 1.87–2.05 Å
Ti ×1; neighbours 5 O at 1.76–2.01 Å, 1 S at 3.20 Å
S ×1; neighbours 1 Mg at 2.60 Å, 4 Nd at 2.78 Å
S ×1; neighbours 5 Nd at 2.69–2.98 Å, 1 Ti at 3.20 Å
O ×2; neighbours 2 Ti at 2.01 Å, 2 Nd at 2.37 Å
O ×2; neighbours 2 Mg at 1.99 Å, 2 Ti at 2.05 Å
O ×1; neighbours 2 Ti at 1.76–1.87 Å
Volume 205.1 Å³ per formula unit, formation energy -34.51 eV per formula unit

---

### Mg2Nd4Ti3Si4O22
Space group P2_1/c (No. 14), 70 atoms in the conventional cell
Cell: a = 10.900 Å, b = 5.665 Å, c = 13.328 Å, β = 100.93 °
Nd ×4; neighbours 10 O at 2.33–3.28 Å
Nd ×4; neighbours 9 O at 2.39–2.67 Å
Mg ×2; neighbours 6 O at 2.01–2.09 Å
Mg ×2; neighbours 6 O at 2.00–2.18 Å
Ti ×4; neighbours 6 O at 1.84–1.99 Å, 2 Ti at 2.85 Å
Ti ×2; neighbours 6 O at 1.92–2.04 Å
Si ×4; neighbours 4 O at 1.59–1.64 Å
Si ×4; neighbours 4 O at 1.58–1.64 Å
O ×4; neighbours 3 Ti at 1.88–2.04 Å, 1 Nd at 2.90 Å
O ×4; neighbours 2 Ti at 1.84–1.99 Å, 1 Mg at 2.09 Å, 1 Nd at 2.57 Å
O ×4; neighbours 1 Si at 1.59 Å, 2 Nd at 2.41–2.49 Å
O ×4; neighbours 1 Si at 1.58 Å, 1 Mg at 2.00 Å, 2 Nd at 2.49–3.28 Å
O ×4; neighbours 2 Si at 1.61–1.64 Å, 1 Nd at 2.77 Å
O ×4; neighbours 1 Si at 1.64 Å, 1 Mg at 2.15 Å, 2 Nd at 2.51–2.56 Å
O ×4; neighbours 1 Si at 1.64 Å, 1 Ti at 1.99 Å, 2 Nd at 2.57–2.65 Å
O ×4; neighbours 1 Ti at 1.95 Å, 1 Mg at 2.01 Å, 2 Nd at 2.33–2.60 Å
O ×4; neighbours 1 Ti at 1.92 Å, 1 Mg at 2.06 Å, 2 Nd at 2.39–2.43 Å
O ×4; neighbours 1 Si at 1.64 Å, 1 Ti at 1.99 Å, 2 Nd at 2.59–2.62 Å
O ×4; neighbours 1 Si at 1.62 Å, 1 Mg at 2.18 Å, 2 Nd at 2.38–2.67 Å
Volume 404.0 Å³ per formula unit, formation energy -120.86 eV per formula unit

---

### Mg2NdTaO6
Space group Imma (No. 74), 40 atoms in the conventional cell
Cell: a = 6.678 Å, b = 7.483 Å, c = 10.326 Å
Nd ×4; neighbours 6 O at 2.32–2.35 Å
Mg ×4; neighbours 4 O at 2.03–2.42 Å
Mg ×4; neighbours 4 O at 1.94 Å
Ta ×4; neighbours 6 O at 1.97–2.05 Å
O ×4; neighbours 2 Mg at 2.03 Å, 2 Nd at 2.35 Å
O ×4; neighbours 2 Ta at 2.05 Å, 2 Mg at 2.42 Å
O ×16; neighbours 1 Mg at 1.94 Å, 1 Ta at 1.97 Å, 1 Nd at 2.32 Å
Volume 129.0 Å³ per formula unit, formation energy -30.82 eV per formula unit

---

### MgNdPd
Space group P-62m (No. 189), 9 atoms in the conventional cell
Cell: a = 7.559 Å, c = 4.067 Å
Nd ×3; neighbours 5 Pd at 3.05–3.14 Å, 6 Mg at 3.31–3.40 Å, 6 Nd at 3.94–4.07 Å
Mg ×3; neighbours 4 Pd at 2.72–2.94 Å, 2 Mg at 3.13 Å, 6 Nd at 3.31–3.40 Å
Pd ×2; neighbours 3 Mg at 2.94 Å, 6 Nd at 3.05 Å
Pd ×1; neighbours 6 Mg at 2.72 Å, 3 Nd at 3.14 Å
Volume 67.1 Å³ per formula unit, formation energy -1.97 eV per formula unit
Same arrangement of atoms: UIrSn, GdCuAl, PrCuCd, HfMnGe

---

### Mg2PmNd
Space group Fm-3m (No. 225), 16 atoms in the conventional cell
Cell: a = 7.682 Å
Pm ×4; neighbours 8 Mg at 3.33 Å, 6 Nd at 3.84 Å
Nd ×4; neighbours 8 Mg at 3.33 Å, 6 Pm at 3.84 Å
Mg ×8; neighbours 4 Nd at 3.33 Å, 4 Pm at 3.33 Å
Volume 113.3 Å³ per formula unit, formation energy -0.48 eV per formula unit
Same arrangement of atoms: LaEuAu2, SrEuHg2, NaSrAu2, PrDyTl2

---

### Mg4Nd23Pt7
Space group P6_3mc (No. 186), 68 atoms in the conventional cell
Cell: a = 9.995 Å, c = 22.493 Å
Nd ×6; neighbours 4 Pt at 2.88–3.51 Å, 1 Mg at 3.41 Å, 10 Nd at 3.50–3.90 Å
Nd ×6; neighbours 3 Pt at 2.89–2.92 Å, 9 Nd at 3.50–3.95 Å, 3 Mg at 3.53–3.57 Å
Nd ×6; neighbours 2 Pt at 2.87–2.90 Å, 2 Mg at 3.62 Å, 10 Nd at 3.69–3.80 Å
Nd ×6; neighbours 1 Mg at 3.42 Å, 11 Nd at 3.56–3.93 Å, 2 Pt at 3.62 Å
Nd ×6; neighbours 3 Pt at 2.94–2.99 Å, 11 Nd at 3.73–3.81 Å
Nd ×6; neighbours 2 Mg at 3.41 Å, 2 Pt at 3.55–3.64 Å, 10 Nd at 3.59–3.75 Å
Nd ×2; neighbours 3 Pt at 2.93 Å, 12 Nd at 3.52–3.95 Å
Nd ×2; neighbours 3 Pt at 2.91 Å, 3 Mg at 3.52 Å, 9 Nd at 3.65–3.89 Å
Nd ×6; neighbours 3 Pt at 2.91–3.69 Å, 2 Mg at 3.65 Å, 10 Nd at 3.66–3.81 Å
Mg ×6; neighbours 3 Mg at 3.12–3.19 Å, 9 Nd at 3.41–3.65 Å
Mg ×2; neighbours 3 Mg at 3.12 Å, 9 Nd at 3.41–3.66 Å
Pt ×6; neighbours 9 Nd at 2.91–3.55 Å
Pt ×6; neighbours 9 Nd at 2.87–3.69 Å
Pt ×2; neighbours 9 Nd at 2.89–3.64 Å
Volume 973.1 Å³ per formula unit, formation energy -18.34 eV per formula unit
Same arrangement of atoms: La23Ir7Cd4, Mg4Pr23Rh7, Mg4Nd23Ni7, Mg4Sm23Ni7

* * *

# Polymorphs of MgNd2 (±7 meV/atom)

a) Cmcm, 90.3 Å³ per formula unit, energy above the lowest 0 meV/atom; a = 3.766 Å, b = 17.266 Å, c = 5.553 Å
   Nd (0.500, 0.912, 0.750): 6 Mg at 3.32–3.37 Å, 8 Nd at 3.68–4.12 Å
   Nd (0.500, 0.229, 0.750): 2 Mg at 3.33 Å, 10 Nd at 3.43–3.77 Å
   Mg (0.000, 0.070, 0.750): 8 Nd at 3.32–3.37 Å
b) I4/mmm, 90.6 Å³ per formula unit, energy above the lowest 7 meV/atom; a = 3.786 Å, c = 12.642 Å
   Nd (0.500, 0.500, 0.344): 4 Mg at 3.33 Å, 9 Nd at 3.57–3.95 Å
   Mg (0.000, 0.000, 0.500): 8 Nd at 3.33 Å